# Relaxed crystal structures (calculated, machine-learned potential, ±3 kJ/mol per atom)

### NaBaAlF6
Space group Pna2_1 (No. 33), 72 atoms in the conventional cell
Cell: a = 18.495 Å, b = 5.392 Å, c = 9.833 Å
Ba ×4 at 0.8613 0.7334 0.3293; neighbours 10 F at 2.59–3.06 Å
Ba ×4 at 0.8895 0.2398 0.6982; neighbours 10 F at 2.59–3.03 Å
Na ×4 at 0.8139 0.2408 0.0647; neighbours 8 F at 2.29–2.73 Å
Na ×4 at 0.5667 0.2348 0.4626; neighbours 8 F at 2.27–2.84 Å
Al ×4 at 0.7431 0.2527 0.4376; neighbours 6 F at 1.78–1.82 Å
Al ×4 at 0.5075 0.7277 0.5887; neighbours 6 F at 1.78–1.81 Å
F ×4 at 0.5310 0.0126 0.9976; neighbours 1 Al at 1.81 Å, 1 Na at 2.27 Å, 2 Ba at 2.85–2.87 Å
F ×4 at 0.5367 0.4494 0.6748; neighbours 1 Al at 1.81 Å, 1 Na at 2.45 Å, 2 Ba at 2.69–2.92 Å
F ×4 at 0.5540 0.2147 0.2266; neighbours 1 Al at 1.80 Å, 1 Na at 2.33 Å, 2 Ba at 2.78–3.03 Å
F ×4 at 0.5582 0.4669 0.0032; neighbours 1 Al at 1.81 Å, 2 Ba at 2.59 Å, 1 Na at 2.84 Å
F ×4 at 0.5766 0.9232 0.6557; neighbours 1 Al at 1.78 Å, 2 Na at 2.42–2.54 Å, 1 Ba at 2.65 Å
F ×4 at 0.3067 0.0425 0.5230; neighbours 1 Al at 1.82 Å, 2 Ba at 2.59–2.62 Å, 1 Na at 2.73 Å
F ×4 at 0.5694 0.6605 0.4506; neighbours 1 Al at 1.81 Å, 2 Na at 2.30–2.47 Å, 1 Ba at 2.63 Å
F ×4 at 0.6943 0.7018 0.8006; neighbours 1 Al at 1.80 Å, 1 Na at 2.33 Å, 2 Ba at 2.74–3.06 Å
F ×4 at 0.7831 0.9977 0.5291; neighbours 1 Al at 1.80 Å, 1 Na at 2.29 Å, 2 Ba at 2.82–2.89 Å
F ×4 at 0.6760 0.0508 0.3701; neighbours 1 Al at 1.78 Å, 2 Na at 2.43–2.55 Å, 1 Ba at 2.67 Å
F ×4 at 0.6807 0.3140 0.5757; neighbours 1 Al at 1.81 Å, 2 Na at 2.31–2.42 Å, 1 Ba at 2.65 Å
F ×4 at 0.7117 0.5267 0.3507; neighbours 1 Al at 1.80 Å, 1 Na at 2.45 Å, 2 Ba at 2.66–2.99 Å
Volume 122.6 Å³ per formula unit, formation energy −3368 kJ/mol

### Na2BaSr6Al6O2F32
Space group Cm (No. 8), 98 atoms in the conventional cell
Cell: a = 16.136 Å, b = 10.903 Å, c = 7.175 Å, β = 101.25 °
Ba ×2 at 0.2335 0.5000 0.8575; neighbours 12 F at 2.61–3.08 Å
Na ×2 at 0.0001 0.5000 0.5009; neighbours 4 F at 2.24–2.26 Å, 2 O at 2.26 Å
Na ×2 at 0.0003 0.5000 0.0064; neighbours 2 O at 2.23 Å, 4 F at 2.36–2.39 Å
Sr ×4 at 0.8549 0.2932 0.7000; neighbours 1 O at 2.46 Å, 10 F at 2.46–3.26 Å
Sr ×4 at 0.1461 0.7099 0.3040; neighbours 10 F at 2.45–3.23 Å, 1 O at 2.47 Å
Sr ×2 at 0.4989 0.5000 0.0010; neighbours 10 F at 2.55–2.80 Å
Sr ×2 at 0.7611 0.5000 0.1240; neighbours 12 F at 2.47–3.22 Å
Al ×2 at 0.6714 0.5000 0.5480; neighbours 6 F at 1.79 Å
Al ×2 at 0.3300 0.5000 0.4485; neighbours 6 F at 1.77–1.81 Å
Al ×4 at 0.1081 0.7619 0.7987; neighbours 6 F at 1.77–1.83 Å
Al ×4 at 0.8912 0.2440 0.2024; neighbours 6 F at 1.78–1.83 Å
O ×2 at 0.9163 0.5000 0.7199; neighbours 2 Na at 2.23–2.26 Å, 2 Sr at 2.46 Å
O ×2 at 0.0879 0.5000 0.2893; neighbours 2 Na at 2.24–2.27 Å, 2 Sr at 2.47 Å
F ×4 at 0.6301 0.3703 0.9959; neighbours 1 Al at 1.82 Å, 3 Sr at 2.55–2.79 Å
F ×4 at 0.8711 0.1377 0.0021; neighbours 1 Al at 1.82 Å, 2 Sr at 2.55–2.72 Å, 1 Ba at 2.71 Å
F ×2 at 0.6076 0.5000 0.3137; neighbours 1 Al at 1.79 Å, 4 Sr at 2.56–3.23 Å
F ×2 at 0.3933 0.5000 0.6824; neighbours 1 Al at 1.79 Å, 3 Sr at 2.57–3.26 Å, 1 Ba at 3.08 Å
F ×4 at 0.1061 0.8833 0.6225; neighbours 2 Al at 1.80–1.83 Å, 1 Sr at 3.13 Å
F ×4 at 0.8937 0.1171 0.3698; neighbours 2 Al at 1.80–1.83 Å, 1 Sr at 3.21 Å
F ×4 at 0.0928 0.6509 0.6110; neighbours 1 Al at 1.79 Å, 1 Na at 2.26 Å, 1 Sr at 2.60 Å, 1 Ba at 3.07 Å
F ×4 at 0.9083 0.3491 0.3965; neighbours 1 Al at 1.78 Å, 1 Na at 2.24 Å, 2 Sr at 2.57–3.22 Å
F ×2 at 0.7419 0.5000 0.7734; neighbours 1 Al at 1.79 Å, 3 Sr at 2.47–3.01 Å
F ×2 at 0.2575 0.5000 0.2284; neighbours 1 Al at 1.77 Å, 1 Ba at 2.61 Å, 2 Sr at 3.02 Å
F ×4 at 0.1106 0.6378 0.9679; neighbours 1 Al at 1.81 Å, 1 Na at 2.39 Å, 1 Sr at 2.49 Å, 1 Ba at 2.72 Å
F ×4 at 0.8860 0.3712 0.0379; neighbours 1 Al at 1.81 Å, 1 Na at 2.36 Å, 2 Sr at 2.53–2.63 Å
F ×4 at 0.2190 0.7459 0.8094; neighbours 1 Al at 1.79 Å, 1 Sr at 2.52 Å, 1 Ba at 2.71 Å
F ×4 at 0.7801 0.2628 0.1892; neighbours 1 Al at 1.79 Å, 2 Sr at 2.53–2.64 Å
F ×4 at 0.0003 0.7814 0.2060; neighbours 1 Al at 1.78 Å, 2 Sr at 2.45–2.80 Å
F ×4 at 0.9993 0.2111 0.7929; neighbours 1 Al at 1.77 Å, 2 Sr at 2.46–2.74 Å
F ×4 at 0.7349 0.3847 0.4641; neighbours 1 Al at 1.80 Å, 3 Sr at 2.52–2.85 Å
F ×4 at 0.2673 0.6177 0.5330; neighbours 1 Al at 1.81 Å, 2 Sr at 2.51–2.54 Å, 1 Ba at 2.80 Å
Volume 619.0 Å³ per formula unit, formation energy −18249 kJ/mol